Crystal structures (calculated, ±0.07 eV/atom)

### TiMoP2
Space group P-3m1 (No. 164), 4 atoms in the conventional cell
Cell: a = 3.221 Å, c = 6.502 Å
Ti ×1 at 0.0000 0.0000 0.5000; neighbours 6 P at 2.47 Å, 6 Ti at 3.22 Å, 2 Mo at 3.25 Å
Mo ×1 at 0.0000 0.0000 0.0000; neighbours 6 P at 2.47 Å, 6 Mo at 3.22 Å, 2 Ti at 3.25 Å
P ×2 at 0.3333 0.6667 0.2490; neighbours 3 Mo at 2.47 Å, 3 Ti at 2.47 Å
Volume 58.4 Å³ per formula unit, formation energy -0.894 eV/atom

### UMo13P9
Space group P-6m2 (No. 187), 23 atoms in the conventional cell
Cell: a = 10.790 Å, c = 3.308 Å
U ×1 at 0.3333 0.6667 0.5000; neighbours 6 P at 2.90 Å, 12 Mo at 3.11–3.88 Å, 2 U at 3.31 Å
Mo ×3 at 0.9072 0.8144 0.0000; neighbours 5 P at 2.45–2.69 Å, 10 Mo at 2.95–3.31 Å
Mo ×3 at 0.1927 0.3854 0.0000; neighbours 4 P at 2.39–2.51 Å, 8 Mo at 2.91–3.31 Å, 2 U at 3.11 Å
Mo ×6 at 0.6626 0.6130 0.5000; neighbours 5 P at 2.41–2.68 Å, 9 Mo at 2.91–3.31 Å, 1 U at 3.88 Å
Mo ×1 at 0.6667 0.3333 0.5000; neighbours 6 P at 2.45 Å, 8 Mo at 3.04–3.31 Å
P ×3 at 0.0787 0.5394 0.0000; neighbours 6 Mo at 2.51 Å, 2 U at 2.90 Å
P ×3 at 0.7989 0.8994 0.5000; neighbours 8 Mo at 2.39–2.68 Å
P ×3 at 0.4735 0.2368 0.0000; neighbours 7 Mo at 2.41–2.69 Å
Volume 333.5 Å³ per formula unit, formation energy -0.597 eV/atom

Crystal structures (±0.05 eV per atom)

### Zr37Mo15P4
Space group P-3m1 (No. 164), 56 atoms in the conventional cell
Cell: a = 8.663 Å, c = 17.447 Å
Zr ×6 at 0.0743 0.5372 0.8731; neighbours 2 Mo at 2.90 Å, 1 P at 3.06 Å, 10 Zr at 3.21–3.37 Å
Zr ×6 at 0.0745 0.5373 0.3755; neighbours 2 Mo at 2.93 Å, 1 P at 3.06 Å, 10 Zr at 3.21–3.36 Å
Zr ×6 at 0.4041 0.2021 0.9766; neighbours 1 P at 2.67 Å, 3 Mo at 2.96–3.20 Å, 10 Zr at 3.06–3.56 Å
Zr ×6 at 0.3970 0.1985 0.4765; neighbours 1 P at 2.68 Å, 4 Mo at 2.92–3.13 Å, 9 Zr at 3.09–3.51 Å
Zr ×6 at 0.6026 0.8013 0.2272; neighbours 1 P at 2.67 Å, 4 Mo at 2.92–3.12 Å, 9 Zr at 3.10–3.56 Å
Zr ×6 at 0.6029 0.8014 0.7248; neighbours 1 P at 2.68 Å, 4 Mo at 2.89–3.12 Å, 9 Zr at 3.10–3.51 Å
Zr ×1 at 0.0000 0.0000 0.0000; neighbours 6 Mo at 2.78 Å, 6 Zr at 3.06 Å
Mo ×6 at 0.7783 0.8891 0.8726; neighbours 3 Mo at 2.72–2.88 Å, 9 Zr at 2.78–3.20 Å
Mo ×6 at 0.7831 0.8915 0.3753; neighbours 4 Mo at 2.71–2.82 Å, 8 Zr at 2.92–3.13 Å
Mo ×1 at 0.0000 0.0000 0.5000; neighbours 6 Mo at 2.72 Å, 6 Zr at 3.01 Å
Mo ×2 at 0.0000 0.0000 0.2508; neighbours 6 Mo at 2.71 Å, 6 Zr at 3.01 Å
P ×2 at 0.6667 0.3333 0.8731; neighbours 9 Zr at 2.67–3.06 Å
P ×2 at 0.6667 0.3333 0.3758; neighbours 9 Zr at 2.68–3.06 Å
Volume 1133.9 Å³ per formula unit, formation energy -15.45 eV per formula unit

### PbMo6S8
Space group P-1 (No. 2), 15 atoms in the conventional cell
Cell: a = 6.493 Å, b = 6.521 Å, c = 6.529 Å, α = 89.10 °, β = 89.17 °, γ = 88.65 °
Mo ×2 at 0.4373 0.5832 0.7743; neighbours 5 S at 2.38–2.55 Å, 4 Mo at 2.66–2.74 Å
Mo ×2 at 0.7718 0.4376 0.5818; neighbours 5 S at 2.39–2.56 Å, 4 Mo at 2.66–2.72 Å
Mo ×2 at 0.5828 0.7742 0.4376; neighbours 5 S at 2.38–2.55 Å, 4 Mo at 2.66–2.74 Å
Pb ×1 at 0.0000 0.0000 0.0000; neighbours 8 S at 2.80–3.09 Å
S ×2 at 0.6185 0.2558 0.8745; neighbours 4 Mo at 2.45–2.55 Å, 1 Pb at 3.07 Å
S ×2 at 0.7547 0.7576 0.7564; neighbours 3 Mo at 2.38–2.39 Å, 1 Pb at 2.80 Å
S ×2 at 0.2552 0.8760 0.6191; neighbours 4 Mo at 2.44–2.55 Å, 1 Pb at 3.08 Å
S ×2 at 0.8747 0.6176 0.2548; neighbours 4 Mo at 2.44–2.56 Å, 1 Pb at 3.09 Å
Volume 276.3 Å³ per formula unit, formation energy -11.05 eV per formula unit

### PbMo6S8
Space group R-3 (No. 148), 45 atoms in the conventional cell
Cell: a = 9.122 Å, c = 11.489 Å
Mo ×18 at 0.8242 0.9847 0.4021; neighbours 5 S at 2.38–2.56 Å, 4 Mo at 2.66–2.73 Å
Pb ×3 at 0.3333 0.6667 0.6667; neighbours 8 S at 2.80–3.08 Å
S ×18 at 0.2923 0.3279 0.5827; neighbours 4 Mo at 2.44–2.56 Å, 1 Pb at 3.08 Å
S ×6 at 0.0000 0.0000 0.2437; neighbours 3 Mo at 2.38 Å, 1 Pb at 2.80 Å
Volume 276.0 Å³ per formula unit, formation energy -11.05 eV per formula unit